Crystal structures (calculated, machine-learned potential, ±0.05 eV per atom)

### CaHBO3
Space group P2_1/c (No. 14), 24 atoms in the conventional cell
Cell: a = 3.540 Å, b = 9.505 Å, c = 8.043 Å, β = 110.89 °
Ca ×4 at 0.4213 0.9934 0.7113; neighbours 6 O at 2.31–2.40 Å
B ×4 at 0.2113 0.7358 0.4257; neighbours 3 O at 1.36–1.41 Å
H ×4 at 0.7019 0.7371 0.6469; neighbours 1 O at 1.00 Å
O ×4 at 0.1898 0.8789 0.4268; neighbours 1 B at 1.36 Å, 3 Ca at 2.38–2.40 Å
O ×4 at 0.9810 0.6517 0.2918; neighbours 1 B at 1.36 Å, 2 Ca at 2.31–2.34 Å
O ×4 at 0.5096 0.6671 0.5686; neighbours 1 H at 1.00 Å, 1 B at 1.41 Å, 1 Ca at 2.37 Å
Volume 63.2 Å³ per formula unit, formation energy -16.06 eV per formula unit

### CaH3B5O10
Space group P2_1/c (No. 14), 76 atoms in the conventional cell
Cell: a = 6.490 Å, b = 19.511 Å, c = 6.505 Å, β = 119.09 °
Ca ×4 at 0.8216 0.1936 0.4543; neighbours 9 O at 2.38–2.74 Å
B ×4 at 0.9163 0.3447 0.4454; neighbours 4 O at 1.45–1.50 Å
B ×4 at 0.7736 0.6845 0.1583; neighbours 3 O at 1.34–1.38 Å
B ×4 at 0.6777 0.4492 0.3465; neighbours 3 O at 1.35–1.38 Å
B ×4 at 0.6745 0.6712 0.4659; neighbours 3 O at 1.34–1.40 Å
B ×4 at 0.5101 0.8394 0.2399; neighbours 4 O at 1.45–1.48 Å
H ×4 at 0.8771 0.0482 0.3524; neighbours 1 O at 0.96 Å
H ×4 at 0.8219 0.5405 0.4131; neighbours 1 O at 0.97 Å
H ×4 at 0.6293 0.0530 0.3300; neighbours 1 O at 0.98 Å
O ×4 at 0.9943 0.1918 0.1744; neighbours 2 B at 1.37–1.50 Å, 2 Ca at 2.56–2.60 Å
O ×4 at 0.9049 0.8348 0.1287; neighbours 2 B at 1.35–1.47 Å, 1 Ca at 2.48 Å
O ×4 at 0.8923 0.4174 0.4763; neighbours 2 B at 1.38–1.45 Å
O ×4 at 0.7884 0.0724 0.4125; neighbours 2 H at 0.96–0.98 Å, 1 Ca at 2.38 Å
O ×4 at 0.7052 0.3113 0.2691; neighbours 2 B at 1.45–1.47 Å, 2 Ca at 2.51–2.53 Å
O ×4 at 0.7231 0.8088 0.4329; neighbours 2 B at 1.34–1.47 Å, 1 Ca at 2.68 Å
O ×4 at 0.6661 0.5194 0.3419; neighbours 1 H at 0.97 Å, 1 B at 1.37 Å
O ×4 at 0.6061 0.6717 0.2256; neighbours 2 B at 1.38–1.40 Å, 1 Ca at 2.47 Å
O ×4 at 0.4965 0.8215 0.0130; neighbours 2 B at 1.34–1.48 Å, 1 Ca at 2.74 Å
O ×4 at 0.5235 0.9130 0.2724; neighbours 2 B at 1.35–1.45 Å
Volume 179.9 Å³ per formula unit, formation energy -47.22 eV per formula unit

### CaH5B3O8
Space group P2_1 (No. 4), 68 atoms in the conventional cell
Cell: a = 6.055 Å, b = 11.155 Å, c = 8.706 Å, β = 110.34 °
Ca ×2 at 0.6489 0.2929 0.3839; neighbours 9 O at 2.39–3.09 Å
Ca ×2 at 0.8535 0.7114 0.1149; neighbours 9 O at 2.39–3.03 Å
B ×2 at 0.3746 0.8278 0.2114; neighbours 4 O at 1.45–1.51 Å
B ×2 at 0.2349 0.7829 0.9179; neighbours 3 O at 1.36–1.38 Å
B ×2 at 0.1254 0.1696 0.2893; neighbours 4 O at 1.45–1.51 Å
B ×2 at 0.5271 0.9473 0.0284; neighbours 4 O at 1.45–1.49 Å
B ×2 at 0.9695 0.0512 0.4708; neighbours 4 O at 1.46–1.48 Å
B ×2 at 0.2709 0.2085 0.5854; neighbours 3 O at 1.36 Å
H ×2 at 0.1945 0.9173 0.3305; neighbours 1 O at 0.98 Å
H ×2 at 0.5582 0.0217 0.5376; neighbours 1 O at 0.98 Å
H ×2 at 0.1191 0.3955 0.4417; neighbours 1 O at 0.96 Å
H ×2 at 0.9264 0.9735 0.9450; neighbours 1 O at 0.98 Å
H ×2 at 0.1270 0.4760 0.8294; neighbours 1 O at 0.98 Å
H ×2 at 0.3059 0.0821 0.1691; neighbours 1 O at 0.98 Å
H ×2 at 0.6275 0.0275 0.3208; neighbours 1 O at 0.98 Å
H ×2 at 0.3182 0.4986 0.2823; neighbours 1 O at 0.98 Å
H ×2 at 0.0435 0.9689 0.8063; neighbours 1 O at 0.97 Å
H ×2 at 0.4733 0.5806 0.1308; neighbours 1 O at 0.96 Å
O ×2 at 0.7157 0.0786 0.4135; neighbours 1 H at 0.98 Å, 1 B at 1.47 Å, 1 Ca at 2.42 Å
O ×2 at 0.7599 0.6624 0.8314; neighbours 1 H at 0.98 Å, 1 B at 1.45 Å, 2 Ca at 2.40–2.92 Å
O ×2 at 0.2013 0.7678 0.0631; neighbours 2 B at 1.36–1.51 Å, 1 Ca at 2.39 Å
O ×2 at 0.4386 0.9436 0.1637; neighbours 2 B at 1.45 Å
O ×2 at 0.7841 0.9242 0.0789; neighbours 1 H at 0.98 Å, 1 B at 1.49 Å, 1 Ca at 2.41 Å
O ×2 at 0.5348 0.5658 0.0446; neighbours 1 H at 0.96 Å, 1 B at 1.46 Å, 1 Ca at 2.43 Å
O ×2 at 0.9338 0.5536 0.6616; neighbours 2 B at 1.45–1.46 Å
O ×2 at 0.5293 0.9863 0.6315; neighbours 2 H at 0.98 Å, 1 Ca at 2.39 Å
O ×2 at 0.9814 0.4322 0.4527; neighbours 1 H at 0.96 Å, 1 B at 1.47 Å, 1 Ca at 2.45 Å
O ×2 at 0.7041 0.7317 0.5619; neighbours 2 B at 1.37–1.51 Å, 1 Ca at 2.44 Å
O ×2 at 0.0451 0.5179 0.1440; neighbours 2 H at 0.97–0.98 Å, 1 Ca at 2.42 Å
O ×2 at 0.9128 0.2445 0.2302; neighbours 2 B at 1.36–1.47 Å, 1 Ca at 2.47 Å
O ×2 at 0.2599 0.8366 0.3319; neighbours 1 H at 0.98 Å, 1 B at 1.45 Å, 2 Ca at 2.39–2.89 Å
O ×2 at 0.5781 0.3495 0.0913; neighbours 2 B at 1.38–1.49 Å, 2 Ca at 2.51–3.03 Å
O ×2 at 0.4155 0.2508 0.7323; neighbours 2 B at 1.36–1.47 Å, 1 Ca at 2.47 Å
O ×2 at 0.0804 0.1455 0.5936; neighbours 2 B at 1.37–1.48 Å, 2 Ca at 2.54–3.09 Å
Volume 137.9 Å³ per formula unit, formation energy -37.01 eV per formula unit